Lowest-energy products of mixtures of solids, 0 K (calculated)

MoO3 + Rb2O → Rb2MoO4
Formation energies (eV): MoO3 -7.80; Rb2O -3.36; Rb2MoO4 -15.59.
ΔE = 1×(-15.59) − 1×(-7.80) − 1×(-3.36) = -4.43 ± 0.12 eV

Ho2Se3 + Sc2Se3: no products of lower energy found

Ga2O3 + Tl: no products of lower energy found

ZrS2 + Pm2S3: no products of lower energy found

MnBr2 + Ru: no products of lower energy found

PaCl5 + Ir: no products of lower energy found


As2Te3 + 2 NiTe ⟶ 3 Te + NiAs2 + NiTe2
Formation energies (eV): As2Te3 -0.040; NiTe -0.570; Te 0.000; NiAs2 -0.933; NiTe2 -0.883.
ΔE = 3×(0.000) + 1×(-0.933) + 1×(-0.883) − 1×(-0.040) − 2×(-0.570) ≈ -0.64 ± 0.3 eV

Ac2S3 + CdS: no products of lower energy found

MnCl2 + Ta: no products of lower energy found

Ce2S3 + Sc2S3 ⟶ 2 CeScS3
Formation energies (eV): Ce2S3 -12.323; Sc2S3 -11.074; CeScS3 -11.838.
ΔE = 2×(-11.838) − 1×(-12.323) − 1×(-11.074) ≈ -0.28 ± 0.2 eV


5 CoCl2 + 4 Ta → 5 Co + 2 Ta2Cl5   -106 ± 9 kcal/mol
MgF2 + Pu: no products of lower energy found
LiI + TiI4: no products of lower energy found
Ho2O3 + ThO2: no products of lower energy found
Er2Se3 + Ni: no products of lower energy found
KI + Ho: no products of lower energy found


2 PI3 + 3 Sr -> 2 P + 3 SrI2   −1657 ± 20 kJ/mol
HfTe2 + Pr2Te3: no products of lower energy found
3 TcS2 + 4 Dy -> 3 Tc + 2 Dy2S3   −1714 ± 40 kJ/mol
TlBr + CrBr3: no products of lower energy found
ScI3 + SbI3: no products of lower energy found
CeI3 + InI3: no products of lower energy found
2 CsCl + UCl6 -> Cl2 + Cs2UCl6   −51 ± 20 kJ/mol
BaS + U: no products of lower energy found


WBr4 + SbBr3: no products of lower energy found
Be3N2 + PrN: no products of lower energy found


SiBr4 + 2 Cd → Si + 2 CdBr2
Formation energies (kJ/mol): SiBr4 -450; Cd 0; Si 0; CdBr2 -305.
ΔE = 1×(0) + 2×(-305) − 1×(-450) − 2×(0) = -160 ± 13 kJ/mol

4 SbCl3 + 3 Hf → 4 Sb + 3 HfCl4
Formation energies (kJ/mol): SbCl3 -390.95; Hf 0.00; Sb 0.00; HfCl4 -1003.13.
ΔE = 4×(0.00) + 3×(-1003.13) − 4×(-390.95) − 3×(0.00) ≈ -1446 ± 40 kJ/mol

AlI3 + DyI3: no products of lower energy found

LaN + DyN: no products of lower energy found

Gd2S3 + 3 Ba → 2 Gd + 3 BaS
Formation energies (kJ/mol): Gd2S3 -1155.3; Ba 0.0; Gd 0.0; BaS -473.4.
ΔE = 2×(0.0) + 3×(-473.4) − 1×(-1155.3) − 3×(0.0) ≈ -265 ± 30 kJ/mol

MnSe + Cr: no products of lower energy found

GeBr4 + 4 Cs → Ge + 4 CsBr
Formation energies (kJ/mol): GeBr4 -345; Cs 0; Ge 0; CsBr -400.
ΔE = 1×(0) + 4×(-400) − 1×(-345) − 4×(0) = -1255 ± 17 kJ/mol

SrCl2 + EuCl3: no products of lower energy found